Crystal structure (calculated, machine-learned potential, ±0.05 eV per atom)

Mg7Si4
Space group Cm (No. 8), 44 atoms in the conventional cell
Cell: a = 32.944 Å, b = 4.119 Å, c = 6.437 Å, β = 99.06 °
Mg ×2 at 0.9036 0.5000 0.7833; neighbours 3 Si at 2.78–2.79 Å, 7 Mg at 3.15–3.37 Å
Mg ×2 at 0.7802 0.0000 0.2918; neighbours 4 Si at 2.76–2.84 Å, 7 Mg at 3.06–3.27 Å
Mg ×2 at 0.7248 0.5000 0.0329; neighbours 2 Si at 2.78 Å, 10 Mg at 2.99–3.51 Å
Mg ×2 at 0.8199 0.5000 0.0258; neighbours 7 Si at 2.79–3.00 Å, 5 Mg at 3.01–3.37 Å
Mg ×2 at 0.9036 0.5000 0.2944; neighbours 3 Si at 2.78 Å, 8 Mg at 3.01–3.29 Å
Mg ×2 at 0.6169 0.5000 0.9523; neighbours 6 Si at 2.93–3.02 Å, 7 Mg at 3.26–3.51 Å
Mg ×2 at 0.6346 0.5000 0.4654; neighbours 4 Si at 2.78 Å, 7 Mg at 2.99–3.34 Å
Mg ×2 at 0.7373 0.5000 0.5564; neighbours 2 Si at 2.88 Å, 9 Mg at 3.15–3.34 Å
Mg ×2 at 0.9603 0.0000 0.5882; neighbours 1 Si at 2.82 Å, 10 Mg at 3.01–3.36 Å
Mg ×2 at 0.9597 0.0000 0.0655; neighbours 2 Si at 2.71–2.83 Å, 10 Mg at 3.01–3.36 Å
Mg ×2 at 0.5036 0.0000 0.3607; neighbours 5 Si at 2.79–3.15 Å, 7 Mg at 3.01–3.28 Å
Mg ×2 at 0.5228 0.0000 0.8771; neighbours 6 Si at 2.92–2.98 Å, 6 Mg at 3.27–3.29 Å
Mg ×2 at 0.6784 0.0000 0.7531; neighbours 2 Si at 2.82 Å, 10 Mg at 2.99–3.29 Å
Mg ×2 at 0.6801 0.0000 0.2518; neighbours 1 Si at 2.86 Å, 11 Mg at 3.00–3.32 Å
Si ×2 at 0.5460 0.5000 0.1950; neighbours 3 Si at 2.56 Å, 6 Mg at 2.79–3.01 Å
Si ×2 at 0.8766 0.0000 0.0168; neighbours 1 Si at 2.43 Å, 7 Mg at 2.71–2.79 Å
Si ×2 at 0.8327 0.5000 0.4813; neighbours 2 Si at 2.50 Å, 5 Mg at 2.79–2.90 Å
Si ×2 at 0.5921 0.0000 0.6305; neighbours 3 Si at 2.55–2.57 Å, 7 Mg at 2.79–3.15 Å
Si ×2 at 0.5461 0.5000 0.5930; neighbours 3 Si at 2.55–2.56 Å, 6 Mg at 2.79–3.02 Å
Si ×2 at 0.8272 0.0000 0.6945; neighbours 4 Si at 2.43–2.50 Å, 3 Mg at 2.80–3.00 Å
Si ×2 at 0.7649 0.0000 0.8578; neighbours 1 Si at 2.45 Å, 8 Mg at 2.76–2.88 Å
Si ×2 at 0.5926 0.0000 0.2324; neighbours 3 Si at 2.56 Å, 6 Mg at 2.78–2.98 Å
Volume 215.7 Å³ per formula unit, formation energy 0.81 eV per formula unit